Relaxed crystal structures (calculated, machine-learned potential, ±0.07 eV/atom)

### Zr4MoNi
Space group F-43m (No. 216), 96 atoms in the conventional cell
Cell: a = 12.349 Å
Zr ×16 at 0.3547 0.1453 0.6453
Zr ×24 at 0.5000 0.0000 0.1991
Zr ×24 at 0.7500 0.7500 0.0653
Ni ×16 at 0.6435 0.8565 0.8565
Mo ×16 at 0.5823 0.9177 0.4177
Volume 117.7 Å³ per formula unit, formation energy -0.189 eV/atom
Same arrangement of atoms: MgDy4Ni, MgLa4Ni, Lu4PdCd, Lu4IrCd

---

### Np2Mo3Si4
Space group P2_1/c (No. 14), 18 atoms in the conventional cell
Cell: a = 6.842 Å, b = 6.863 Å, c = 6.741 Å, β = 109.60 °
Np ×4 at 0.6868 0.1653 0.5591
Si ×4 at 0.4098 0.4551 0.6294
Si ×4 at 0.0021 0.3677 0.8683
Mo ×4 at 0.2519 0.3359 0.2477
Mo ×2 at 0.0000 0.5000 0.5000
Volume 149.1 Å³ per formula unit, formation energy -0.529 eV/atom

---

### MoO3
Space group P1 (No. 1), 16 atoms in the conventional cell
Cell: a = 5.019 Å, b = 5.343 Å, c = 8.247 Å, α = 106.75 °, β = 96.27 °, γ = 94.09 °
Mo ×1 at 0.3421 0.9232 0.9613
Mo ×1 at 0.8166 0.4360 0.9746
Mo ×1 at 0.7571 0.1755 0.4905
Mo ×1 at 0.2073 0.6685 0.4574
O ×1 at 0.4552 0.4561 0.4355
O ×1 at 0.4106 0.9777 0.4626
O ×1 at 0.6599 0.3568 0.7689
O ×1 at 0.3896 0.8306 0.7523
O ×1 at 0.9502 0.9752 0.5774
O ×1 at 0.9799 0.5005 0.5727
O ×1 at 0.8346 0.0903 0.2911
O ×1 at 0.0177 0.5863 0.2577
O ×1 at 0.5318 0.7244 0.0499
O ×1 at 0.5654 0.2437 0.0607
O ×1 at 0.0125 0.7644 0.9798
O ×1 at 0.0695 0.2299 0.9492
Volume 52.3 Å³ per formula unit, formation energy -1.884 eV/atom

---

### Mo3O10
Space group P-3 (No. 147), 26 atoms in the conventional cell
Cell: a = 10.616 Å, c = 3.715 Å
Mo ×6 at 0.6461 0.1060 0.7498
O ×6 at 0.4222 0.9210 0.7501
O ×6 at 0.7315 0.0099 0.7494
O ×6 at 0.4981 0.2143 0.7499
O ×2 at 0.0000 0.0000 0.8376
Volume 181.3 Å³ per formula unit, formation energy -1.785 eV/atom

---

### MoO2
Space group P4_2/mnm (No. 136), 6 atoms in the conventional cell
Cell: a = 4.633 Å, c = 3.140 Å
Mo ×2 at 0.0000 0.0000 0.0000
O ×4 at 0.6972 0.3028 0.0000
Volume 33.7 Å³ per formula unit, formation energy -1.865 eV/atom
Same arrangement of atoms: TiO2

---

### Mo3O10
Space group P1 (No. 1), 26 atoms in the conventional cell
Cell: a = 7.219 Å, b = 7.606 Å, c = 7.703 Å, α = 60.87 °, β = 89.81 °, γ = 89.93 °
Mo ×1 at 0.5015 0.9820 0.0062
Mo ×1 at 0.0037 0.5030 0.4853
Mo ×1 at 0.7263 0.2138 0.2959
Mo ×1 at 0.2397 0.2884 0.2080
Mo ×1 at 0.7465 0.7066 0.7897
Mo ×1 at 0.2335 0.7989 0.7089
O ×1 at 0.3146 0.1494 0.0963
O ×1 at 0.6859 0.0856 0.1651
O ×1 at 0.1892 0.6635 0.5861
O ×1 at 0.8151 0.6103 0.6354
O ×1 at 0.6884 0.9051 0.9160
O ×1 at 0.3172 0.8868 0.9331
O ×1 at 0.8194 0.4325 0.3881
O ×1 at 0.1892 0.4009 0.4196
O ×1 at 0.7813 0.5019 0.0217
O ×1 at 0.2871 0.0334 0.5135
O ×1 at 0.7210 0.0181 0.5376
O ×1 at 0.2139 0.5253 0.0065
O ×1 at 0.5014 0.3275 0.2692
O ×1 at 0.9989 0.8309 0.7664
O ×1 at 0.4996 0.7072 0.7675
O ×1 at 0.0025 0.2087 0.2668
O ×1 at 0.4984 0.7993 0.2841
O ×1 at 0.5157 0.2590 0.8130
O ×1 at 0.0027 0.3160 0.7620
O ×1 at 0.0071 0.7818 0.2942
Volume 184.7 Å³ per formula unit, formation energy -1.509 eV/atom